Crystal structures (calculated, ±1.2 kcal/mol per atom)

ZrAg2Cd
Space group Fm-3m (No. 225), 16 atoms in the conventional cell
Cell: a = 6.667 Å
Zr ×4 at 0.5000 0.0000 0.5000
Cd ×4 at 0.0000 0.5000 0.0000
Ag ×8 at 0.2500 0.7500 0.7500
Volume 74.1 Å³ per formula unit, formation energy -10 kcal/mol
Same arrangement of atoms: NbFe2Ga, Sc2RuIn, Ta2VIr, NbVTc2

---

CeAg2
Space group Imma (No. 74), 12 atoms in the conventional cell
Cell: a = 4.814 Å, b = 7.005 Å, c = 8.213 Å
Ce ×4 at 0.0000 0.7500 0.5305
Ag ×8 at 0.0000 0.5380 0.1660
Volume 69.2 Å³ per formula unit, formation energy -17 kcal/mol

---

Ce3Ag
Space group P-62c (No. 190), 8 atoms in the conventional cell
Cell: a = 6.850 Å, c = 5.376 Å
Ce ×6 at 0.2113 0.3506 0.2500
Ag ×2 at 0.3333 0.6667 0.7500
Volume 109.2 Å³ per formula unit, formation energy 0 kcal/mol

---

CeCu5Ag
Space group Pnma (No. 62), 28 atoms in the conventional cell
Cell: a = 8.245 Å, b = 5.034 Å, c = 10.363 Å
Ce ×4 at 0.7575 0.2500 0.5641
Cu ×4 at 0.3153 0.2500 0.2538
Cu ×4 at 0.0535 0.2500 0.3944
Cu ×4 at 0.4118 0.2500 0.4844
Cu ×8 at 0.9333 0.4987 0.8120
Ag ×4 at 0.6402 0.2500 0.8613
Volume 107.5 Å³ per formula unit, formation energy -26 kcal/mol

---

K2AgCeF6
Space group Fm-3m (No. 225), 40 atoms in the conventional cell
Cell: a = 9.273 Å
K ×8 at 0.2500 0.7500 0.2500
Ce ×4 at 0.0000 0.5000 0.0000
Ag ×4 at 0.5000 0.5000 0.0000
F ×24 at 0.2565 0.5000 0.5000
Volume 199.3 Å³ per formula unit, formation energy -696 kcal/mol
Same arrangement of atoms: Rb2LiPrF6, Sr2InOsO6, K2AgDyCl6, Rb2TlInBr6

---

CeAgGa
Space group Imm2 (No. 44), 12 atoms in the conventional cell
Cell: a = 4.648 Å, b = 7.308 Å, c = 7.920 Å
Ce ×2 at 0.0000 0.5000 0.9335
Ce ×2 at 0.5000 0.5000 0.4976
Ga ×4 at 0.0000 0.3070 0.2982
Ag ×4 at 0.0000 0.2148 0.6296
Volume 67.2 Å³ per formula unit, formation energy -37 kcal/mol

* * *

### CeAgGa
Space group C2/m (No. 12), 12 atoms in the conventional cell
Cell: a = 10.516 Å, b = 4.660 Å, c = 7.491 Å, β = 132.47 °
Ce ×4 at 0.9638 0.5000 0.2061
Ga ×4 at 0.6590 0.5000 0.6113
Ag ×4 at 0.8269 0.0000 0.7726
Volume 67.7 Å³ per formula unit, formation energy -35 kcal/mol

### Ag6Ce8Ge8O
Space group Pmc2_1 (No. 26), 46 atoms in the conventional cell
Cell: a = 4.380 Å, b = 11.068 Å, c = 20.733 Å
Ce ×2 at 0.0000 0.4561 0.3492
Ce ×2 at 0.5000 0.0376 0.6500
Ce ×2 at 0.0000 0.8835 0.8955
Ce ×2 at 0.5000 0.6193 0.1035
Ce ×2 at 0.0000 0.8790 0.5340
Ce ×2 at 0.5000 0.6185 0.4709
Ce ×2 at 0.0000 0.7942 0.7127
Ce ×2 at 0.5000 0.7095 0.2832
Ag ×2 at 0.0000 0.4090 0.0960
Ag ×2 at 0.5000 0.1011 0.9033
Ag ×2 at 0.0000 0.0827 0.7835
Ag ×2 at 0.5000 0.4239 0.2227
Ag ×2 at 0.0000 0.8080 0.0444
Ag ×2 at 0.5000 0.6884 0.9527
Ge ×2 at 0.0000 0.7671 0.1770
Ge ×2 at 0.5000 0.7295 0.8238
Ge ×2 at 0.0000 0.2493 0.8912
Ge ×2 at 0.5000 0.2793 0.1080
Ge ×2 at 0.0000 0.5500 0.2107
Ge ×2 at 0.5000 0.9517 0.7900
Ge ×2 at 0.0000 0.5719 0.9967
Ge ×2 at 0.5000 0.9309 0.0014
O ×2 at 0.0000 0.9486 0.6387
Volume 502.6 Å³ per formula unit, formation energy -492 kcal/mol

### AgCe3GeS7
Space group P6_3 (No. 173), 24 atoms in the conventional cell
Cell: a = 10.290 Å, c = 5.780 Å
Ce ×6 at 0.3591 0.2339 0.7546
Ag ×2 at 0.0000 0.0000 0.8268
Ge ×2 at 0.6667 0.3333 0.1706
S ×2 at 0.6667 0.3333 0.5471
S ×6 at 0.5205 0.1076 0.0177
S ×6 at 0.2683 0.1748 0.2701
Volume 265.0 Å³ per formula unit, formation energy -480 kcal/mol

### CeAgHg2
Space group Fm-3m (No. 225), 16 atoms in the conventional cell
Cell: a = 7.148 Å
Ce ×4 at 0.5000 0.5000 0.5000
Ag ×4 at 0.0000 0.0000 0.0000
Hg ×8 at 0.2500 0.7500 0.7500
Volume 91.3 Å³ per formula unit, formation energy -43 kcal/mol

### Ce2AgHg
Space group Fm-3m (No. 225), 16 atoms in the conventional cell
Cell: a = 7.554 Å
Ce ×8 at 0.2500 0.2500 0.7500
Ag ×4 at 0.0000 0.0000 0.5000
Hg ×4 at 0.5000 0.0000 0.5000
Volume 107.8 Å³ per formula unit, formation energy -36 kcal/mol

### K2AgCeI6
Space group Fm-3m (No. 225), 40 atoms in the conventional cell
Cell: a = 12.058 Å
K ×8 at 0.2500 0.7500 0.2500
Ce ×4 at 0.5000 0.5000 0.5000
Ag ×4 at 0.5000 0.5000 0.0000
I ×24 at 0.2451 0.5000 0.5000
Volume 438.3 Å³ per formula unit, formation energy -303 kcal/mol